# Crystal structures of ZnSeO4 (computed, from a machine-learned potential, ±7 meV/atom)

1) Cmcm, 71.7 Å³ per formula unit, relative energy 0 meV/atom; a = 5.442 Å, b = 8.095 Å, c = 6.511 Å
   Zn (0.000, 0.000, 0.500): 6 O at 2.01–2.15 Å
   Se (0.000, 0.353, 0.750): 4 O at 1.62–1.66 Å
   O (0.755, 0.526, 0.250): 1 Se at 1.66 Å, 2 Zn at 2.15 Å
   O (0.000, 0.247, 0.539): 1 Se at 1.62 Å, 1 Zn at 2.01 Å
2) Pmn2_1, 69.3 Å³ per formula unit, relative energy 33 meV/atom; a = 5.955 Å, b = 4.877 Å, c = 4.769 Å
   Zn (0.000, 0.930, 0.036): 6 O at 2.03–2.25 Å
   Se (0.000, 0.346, 0.476): 4 O at 1.61–1.66 Å
   O (0.000, 0.661, 0.376): 1 Se at 1.61 Å, 1 Zn at 2.09 Å
   O (0.000, 0.312, 0.815): 1 Se at 1.62 Å, 1 Zn at 2.14 Å
   O (0.787, 0.176, 0.335): 1 Se at 1.66 Å, 2 Zn at 2.03–2.25 Å
3) Pnma, 73.7 Å³ per formula unit, relative energy 0 meV/atom; a = 8.997 Å, b = 6.712 Å, c = 4.882 Å
   Zn (0.000, 0.500, 0.000): 6 O at 1.99–2.26 Å
   Se (0.819, 0.750, 0.474): 4 O at 1.62–1.66 Å
   O (0.875, 0.546, 0.329): 1 Se at 1.62 Å, 1 Zn at 1.99 Å
   O (0.875, 0.750, 0.794): 1 Se at 1.64 Å, 2 Zn at 2.26 Å
   O (0.864, 0.250, 0.939): 1 Se at 1.66 Å, 2 Zn at 2.10 Å
4) Imma, 67.1 Å³ per formula unit, relative energy 64 meV/atom; a = 5.530 Å, b = 6.804 Å, c = 7.135 Å
   Zn (0.000, 0.000, 0.500): 6 O at 2.04–2.19 Å
   Se (0.000, 0.750, 0.096): 4 O at 1.63–1.66 Å
   O (0.746, 0.750, 0.972): 1 Se at 1.66 Å, 2 Zn at 2.19 Å
   O (0.500, 0.952, 0.282): 1 Se at 1.63 Å, 1 Zn at 2.04 Å

* * *

# Crystal structures of ZnSi3 (±3 kJ/mol)

A) C2, 74.0 Å³ per formula unit, relative energy 0.0 kJ/mol
   Zn: 6 Si at 2.36–2.89 Å
   Si: 2 Zn at 2.36–2.53 Å, 3 Si at 2.38–2.48 Å
   Si: 4 Si at 2.38–2.43 Å, 2 Zn at 2.89 Å

B) Imm2, 63.7 Å³ per formula unit, relative energy 45.2 kJ/mol
   Zn: 6 Si at 2.51–2.82 Å
   Si: 5 Si at 2.39–2.58 Å, 1 Zn at 2.82 Å
   Si: 2 Si at 2.39 Å, 4 Zn at 2.51–2.58 Å

* * *

# Crystal structures of ZnSiAs2

a) R3m, 86.4 Å³ per formula unit, energy above the lowest 47.6 kJ/mol; a = 3.946 Å, c = 19.223 Å
   Zn (0.000, 0.000, 0.633): 4 As at 2.36–2.53 Å
   Si (0.667, 0.333, 0.450): 4 As at 2.27–2.48 Å
   As (0.333, 0.667, 0.665): 1 Si at 2.27 Å, 3 Zn at 2.36 Å
   As (0.000, 0.000, 0.501): 3 Si at 2.48 Å, 1 Zn at 2.53 Å
b) I-42d, 85.0 Å³ per formula unit, energy above the lowest 0.0 kJ/mol; a = 5.590 Å, c = 10.885 Å
   Zn (0.000, 0.000, 0.500): 4 As at 2.45 Å
   Si (0.000, 0.000, 0.000): 4 As at 2.35 Å
   As (0.236, 0.250, 0.125): 2 Si at 2.35 Å, 2 Zn at 2.45 Å

* * *

# Crystal structures of ZnSiP2 (±0.6 kcal/mol)

1) I-42d, 75.5 Å³ per formula unit, energy above the lowest 0.0 kcal/mol; a = 5.385 Å, c = 10.419 Å
   Zn (0.000, 0.500, 0.750): 4 P at 2.37 Å
   Si (0.000, 0.500, 0.250): 4 P at 2.25 Å
   P (0.250, 0.270, 0.375): 2 Si at 2.25 Å, 2 Zn at 2.37 Å

2) Fm-3m, 59.6 Å³ per formula unit, energy above the lowest 83.6 kcal/mol; a = 6.200 Å
   Zn (0.000, 0.500, 0.000): 8 P at 2.68 Å
   Si (0.000, 0.000, 0.000): no near neighbours
   P (0.250, 0.250, 0.250): 4 Zn at 2.68 Å

* * *

# Crystal structures of ZnSn2H12O6F6 (±4 kcal/mol)

A) P-1, 311.4 Å³ per formula unit, relative energy 273.2 kcal/mol; a = 6.500 Å, b = 7.032 Å, c = 7.738 Å, α = 112.0 °, β = 91.7 °, γ = 106.1 °
   Zn: 4 O at 1.99–2.07 Å, 2 F at 2.19 Å
   Sn: 1 H at 1.88 Å, 2 F at 2.09–2.11 Å
   H: 0 to 1 F at 0.97 Å, 0 to 1 O at 0.98–0.99 Å, 0 to 1 Sn at 1.88 Å
   O: 1 to 2 H at 0.98–0.99 Å, 0 to 1 Zn at 1.99–2.07 Å, 0 to 1 O at 1.44 Å
   F: 0 to 1 Sn at 2.09–2.11 Å, 0 to 1 H at 0.97 Å, 0 to 1 Zn at 2.19 Å
B) P-1, 298.5 Å³ per formula unit, relative energy 0.0 kcal/mol; a = 6.695 Å, b = 6.955 Å, c = 6.971 Å, α = 76.5 °, β = 79.2 °, γ = 72.5 °
   Zn: 6 O at 2.07–2.11 Å
   Sn: 3 F at 2.05 Å
   H: 1 O at 0.98 Å
   O: 2 H at 0.98 Å, 1 Zn at 2.07–2.11 Å
   F: 1 Sn at 2.05 Å

* * *

# Crystal structures of ZnSn3 (±0.6 kcal/mol)

a) P6_3/mmc, 95.5 Å³ per formula unit, relative energy 0.0 kcal/mol
   Zn: 12 Sn at 3.22 Å
   Sn: 8 Sn at 3.17–3.28 Å, 4 Zn at 3.22 Å
b) I4/mmm, 96.2 Å³ per formula unit, relative energy 0.1 kcal/mol
   Zn: 4 Sn at 3.15 Å
   Sn: 8 Sn at 3.15–3.29 Å
   Sn: 4 Zn at 3.15 Å, 8 Sn at 3.29 Å
c) Fm-3m, 96.1 Å³ per formula unit, relative energy 1.3 kcal/mol
   Zn: 8 Sn at 3.15 Å
   Sn: 4 Sn at 3.15 Å, 4 Zn at 3.15 Å
   Sn: 8 Sn at 3.15 Å